# Polymorphs of TbNi3Ga2 (calculated, ±0.9 kcal/mol)

a) P-62m, 89.3 Å³ per formula unit, energy above the lowest 0.0 kcal/mol; a = 8.741 Å, c = 4.048 Å
   Tb (0.333, 0.667, 0.000): 9 Ni at 3.00–3.11 Å, 9 Ga at 3.21–3.24 Å, 2 Tb at 4.05 Å
   Tb (0.000, 0.000, 0.500): 12 Ni at 2.83–3.26 Å, 6 Ga at 3.13 Å, 2 Tb at 4.05 Å
   Ga (0.000, 0.273, 0.000): 6 Ni at 2.41–2.48 Å, 2 Ga at 2.96 Å, 4 Tb at 3.13–3.21 Å
   Ga (0.000, 0.521, 0.500): 6 Ni at 2.36–2.60 Å, 2 Ga at 2.96 Å, 4 Tb at 3.24 Å
   Ni (0.626, 0.799, 0.500): 4 Ga at 2.36–2.42 Å, 4 Ni at 2.54–3.04 Å, 3 Tb at 2.83–3.00 Å
   Ni (0.000, 0.708, 0.000): 4 Ga at 2.48–2.60 Å, 4 Ni at 2.54 Å, 4 Tb at 3.11–3.26 Å
b) P6/mmm, 88.9 Å³ per formula unit, energy above the lowest 1.6 kcal/mol; a = 8.920 Å, c = 3.871 Å
   Tb (0.000, 0.000, 0.000): 6 Ni at 2.78 Å, 12 Ga at 3.43 Å, 2 Tb at 3.87 Å
   Tb (0.333, 0.667, 0.500): 6 Ga at 3.05 Å, 12 Ni at 3.06–3.22 Å, 2 Tb at 3.87 Å
   Ga (0.683, 0.000, 0.500): 6 Ni at 2.42–2.53 Å, 2 Ga at 2.83 Å, 4 Tb at 3.05–3.43 Å
   Ni (0.500, 0.000, 0.000): 4 Ni at 2.48 Å, 4 Ga at 2.53 Å, 4 Tb at 3.22 Å
   Ni (0.180, 0.359, 0.000): 4 Ga at 2.42 Å, 4 Ni at 2.48–2.78 Å, 3 Tb at 2.78–3.06 Å